## Relaxed crystal structures (calculated, machine-learned potential, ±0.07 eV per atom)

### CHN3O
Space group Pc (No. 7), 24 atoms in the conventional cell
Cell: a = 11.825 Å, b = 3.599 Å, c = 6.841 Å, β = 105.33 °
H ×2 at 0.8931 0.9639 0.8303; neighbours 1 C at 1.09 Å
H ×2 at 0.7205 0.5405 0.4874; neighbours 1 C at 1.09 Å
C ×2 at 0.9541 0.8087 0.7669; neighbours 1 H at 1.09 Å, 1 O at 1.21 Å, 1 N at 1.41 Å
C ×2 at 0.6602 0.6915 0.3656; neighbours 1 H at 1.09 Å, 1 O at 1.21 Å, 1 N at 1.41 Å
N ×2 at 0.0716 0.8931 0.8699; neighbours 1 N at 1.25 Å, 1 C at 1.41 Å
N ×2 at 0.1440 0.7171 0.8015; neighbours 2 N at 1.12–1.25 Å
N ×2 at 0.2158 0.5721 0.7520; neighbours 1 N at 1.12 Å
N ×2 at 0.5425 0.6046 0.3575; neighbours 1 N at 1.25 Å, 1 C at 1.41 Å
N ×2 at 0.4706 0.7789 0.2210; neighbours 2 N at 1.12–1.25 Å
N ×2 at 0.3995 0.9224 0.1041; neighbours 1 N at 1.12 Å
O ×2 at 0.9253 0.5949 0.6262; neighbours 1 C at 1.21 Å
O ×2 at 0.6902 0.9048 0.2522; neighbours 1 C at 1.21 Å
Volume 70.2 Å³ per formula unit, formation energy 0.95 eV per formula unit

### V3S4
Space group C2/m (No. 12), 14 atoms in the conventional cell
Cell: a = 12.072 Å, b = 3.058 Å, c = 7.000 Å, β = 123.42 °
V ×4 at 0.5905 0.5000 0.9616; neighbours 7 S at 2.42–2.50 Å, 2 V at 2.52–2.78 Å
V ×2 at 0.5000 0.5000 0.5000; neighbours 8 S at 2.40–3.00 Å, 2 V at 2.78 Å
S ×4 at 0.1623 0.5000 0.7771; neighbours 5 V at 2.40–2.50 Å
S ×4 at 0.4053 0.0000 0.7531; neighbours 6 V at 2.42–3.00 Å
Volume 107.8 Å³ per formula unit, formation energy -6.47 eV per formula unit

### Cu3Sb
Space group Pmmn (No. 59), 8 atoms in the conventional cell, origin choice 2
Cell: a = 4.338 Å, b = 5.507 Å, c = 4.814 Å
Cu ×2 at 0.2500 0.7500 0.8127; neighbours 8 Cu at 2.63–2.92 Å, 4 Sb at 2.76 Å
Cu ×4 at 0.7500 0.0005 0.6532; neighbours 8 Cu at 2.62–2.92 Å, 4 Sb at 2.71–2.83 Å
Sb ×2 at 0.7500 0.7500 0.1675; neighbours 12 Cu at 2.71–2.83 Å
Volume 57.5 Å³ per formula unit, formation energy -0.08 eV per formula unit

### NaScS2
Space group R-3m (No. 166), 12 atoms in the conventional cell
Cell: a = 3.739 Å, c = 19.612 Å
Na ×3 at 0.6667 0.3333 0.8333; neighbours 6 S at 2.84 Å
Sc ×3 at 0.3333 0.6667 0.6667; neighbours 6 S at 2.59 Å
S ×6 at 0.0000 0.0000 0.7393; neighbours 3 Sc at 2.59 Å, 3 Na at 2.84 Å
Volume 79.1 Å³ per formula unit, formation energy -8.17 eV per formula unit

### PrFeCu
Space group Amm2 (No. 38), 24 atoms in the conventional cell
Cell: a = 8.782 Å, b = 5.215 Å, c = 9.119 Å
Pr ×4 at 0.1891 0.0000 0.6690; neighbours 7 Cu at 3.07–3.13 Å, 5 Fe at 3.09–3.13 Å, 4 Pr at 3.20–3.32 Å
Pr ×4 at 0.3116 0.5000 0.8341; neighbours 5 Cu at 3.07–3.13 Å, 7 Fe at 3.09–3.17 Å, 4 Pr at 3.20–3.31 Å
Fe ×2 at 0.0000 0.5000 0.6578; neighbours 6 Cu at 2.55–2.71 Å, 6 Pr at 3.09–3.17 Å
Fe ×4 at 0.5000 0.7489 0.5823; neighbours 4 Fe at 2.60–2.64 Å, 2 Cu at 2.64 Å, 6 Pr at 3.09–3.13 Å
Fe ×2 at 0.5000 0.0000 0.8336; neighbours 4 Fe at 2.61–2.64 Å, 2 Cu at 2.66 Å, 6 Pr at 3.09–3.12 Å
Cu ×4 at 0.2522 0.5000 0.5018; neighbours 4 Fe at 2.63–2.66 Å, 2 Cu at 2.68 Å, 6 Pr at 3.07–3.09 Å
Cu ×4 at 0.0000 0.7527 0.9170; neighbours 2 Fe at 2.55–2.71 Å, 4 Cu at 2.58–2.68 Å, 6 Pr at 3.09–3.13 Å
Volume 52.2 Å³ per formula unit, formation energy -0.05 eV per formula unit

### UIn3
Space group Pm-3m (No. 221), 4 atoms in the conventional cell
Cell: a = 4.582 Å
U ×1 at 0.0000 0.0000 0.0000; neighbours 12 In at 3.24 Å, 6 U at 4.58 Å
In ×3 at 0.5000 0.0000 0.5000; neighbours 8 In at 3.24 Å, 4 U at 3.24 Å
Volume 96.2 Å³ per formula unit, formation energy -1.11 eV per formula unit